Polymorphs of Li3CuN2 (calculated, ±0.9 kcal/mol)

a) Ia-3, 54.1 Å³ per formula unit, energy above the lowest 0.0 kcal/mol; a = 9.528 Å
   Li (0.618, 0.638, 0.876): 4 N at 2.08–2.14 Å
   Cu (0.122, 0.122, 0.122): 4 N at 1.97–2.01 Å
   N (0.500, 0.500, 0.500): 2 Cu at 2.01 Å, 6 Li at 2.09 Å
   N (0.250, 0.229, 0.000): 2 Cu at 1.97 Å, 6 Li at 2.08–2.14 Å
b) Cmce, 58.9 Å³ per formula unit, energy above the lowest 1.3 kcal/mol; a = 6.613 Å, b = 9.899 Å, c = 7.201 Å
   Li (0.782, 0.129, 0.496): 4 N at 2.06–2.25 Å
   Li (0.500, 0.330, 0.780): 4 N at 1.98–2.35 Å
   Cu (0.500, 0.074, 0.697): 3 N at 1.86 Å
   N (0.500, 0.226, 0.544): 1 Cu at 1.87 Å, 6 Li at 1.98–2.13 Å
   N (0.750, 0.997, 0.750): 2 Cu at 1.86 Å, 6 Li at 2.18–2.35 Å

---

Coordination of Cu by N alone, 173 crystal sites

| neighbours | share |
| --- | --- |
| 4 | 43% |
| 2 | 36% |
| 3 | 10% |
| 6 | 6% |
| 5 | 3% |

---

Crystal structures (±1.2 kcal/mol per atom)

### Li3CuN2
Space group Cmce (No. 64), 48 atoms in the conventional cell
Cell: a = 6.613 Å, b = 9.899 Å, c = 7.201 Å
Li ×16 at 0.7824 0.1286 0.4963; neighbours 4 N at 2.06–2.25 Å
Li ×8 at 0.5000 0.3298 0.7797; neighbours 4 N at 1.98–2.35 Å
Cu ×8 at 0.5000 0.0739 0.6975; neighbours 3 N at 1.86 Å
N ×8 at 0.5000 0.2261 0.5442; neighbours 1 Cu at 1.87 Å, 6 Li at 1.98–2.13 Å
N ×8 at 0.7500 0.9975 0.7500; neighbours 2 Cu at 1.86 Å, 6 Li at 2.18–2.35 Å
Volume 58.9 Å³ per formula unit, formation energy -5 kcal/mol

---

### Li7Mn16O32
Space group I-42m (No. 121), 110 atoms in the conventional cell
Cell: a = 8.069 Å, c = 16.678 Å
Li ×8 at 0.2529 0.7471 0.1233; neighbours 4 O at 1.90–2.01 Å
Li ×2 at 0.5000 0.5000 0.0000; neighbours 4 O at 1.90 Å
Li ×4 at 0.0000 0.5000 0.7500; neighbours 4 O at 1.98 Å
Mn ×8 at 0.6255 0.3745 0.8098; neighbours 6 O at 1.95–2.16 Å
Mn ×16 at 0.6264 0.1269 0.9395; neighbours 6 O at 1.88–1.94 Å, 1 Mn at 2.82 Å
Mn ×8 at 0.1225 0.8775 0.8194; neighbours 6 O at 1.88–1.95 Å, 1 Mn at 2.80 Å
O ×8 at 0.6143 0.6143 0.7976; neighbours 3 Mn at 1.95 Å, 1 Li at 2.01 Å
O ×16 at 0.6120 0.8878 0.9453; neighbours 3 Mn at 1.93 Å, 1 Li at 1.95 Å
O ×16 at 0.3617 0.1344 0.1767; neighbours 3 Mn at 1.93–1.95 Å, 1 Li at 1.98 Å
O ×8 at 0.3596 0.3596 0.0610; neighbours 3 Mn at 1.88–2.16 Å, 1 Li at 1.90 Å
O ×8 at 0.8902 0.8902 0.8186; neighbours 3 Mn at 1.88–2.15 Å, 1 Li at 1.90 Å
O ×8 at 0.8604 0.1396 0.9325; neighbours 3 Mn at 1.89 Å
Volume 543.0 Å³ per formula unit, formation energy -2604 kcal/mol

---

### SmPdSb
Space group P6/mmm (No. 191), 6 atoms in the conventional cell
Cell: a = 5.089 Å, c = 5.713 Å
Sm ×2 at 0.0000 0.0000 0.2605; neighbours 2 Sm at 2.74–2.98 Å, 6 Pd at 3.24 Å, 6 Sb at 3.29 Å
Sb ×2 at 0.3333 0.6667 0.0000; neighbours 2 Pd at 2.86 Å, 3 Sb at 2.94 Å, 6 Sm at 3.29 Å
Pd ×2 at 0.6667 0.3333 0.5000; neighbours 2 Sb at 2.86 Å, 3 Pd at 2.94 Å, 6 Sm at 3.24 Å
Volume 64.1 Å³ per formula unit, formation energy -43 kcal/mol

---

### Tb3Pd7P4
Space group C2/m (No. 12), 28 atoms in the conventional cell
Cell: a = 15.220 Å, b = 3.959 Å, c = 9.355 Å, β = 125.91 °
Tb ×4 at 0.3193 0.0000 0.8220; neighbours 4 P at 2.90–2.96 Å, 10 Pd at 2.96–3.16 Å, 4 Tb at 3.94–4.46 Å
Tb ×2 at 0.0000 0.0000 0.5000; neighbours 6 P at 2.94 Å, 10 Pd at 3.23–3.44 Å, 4 Tb at 3.94–3.96 Å
P ×4 at 0.1593 0.5000 0.7528; neighbours 5 Pd at 2.45–2.59 Å, 4 Tb at 2.90–2.94 Å
P ×4 at 0.6055 0.5000 0.3190; neighbours 6 Pd at 2.42–2.54 Å, 3 Tb at 2.94–2.96 Å
Pd ×4 at 0.1941 0.5000 0.5283; neighbours 4 P at 2.45–2.54 Å, 3 Pd at 2.75–2.85 Å, 5 Tb at 2.99–3.44 Å
Pd ×4 at 0.4896 0.0000 0.2147; neighbours 3 P at 2.44 Å, 5 Pd at 2.75–2.89 Å, 4 Tb at 3.01–3.25 Å
Pd ×4 at 0.6687 0.5000 0.9248; neighbours 3 P at 2.50–2.59 Å, 5 Pd at 2.78–3.03 Å, 4 Tb at 2.96–3.23 Å
Pd ×2 at 0.5000 0.5000 0.0000; neighbours 2 P at 2.42 Å, 6 Pd at 2.89–3.03 Å, 4 Tb at 2.98 Å
Volume 228.3 Å³ per formula unit, formation energy -348 kcal/mol

---

### CuPbBi3S6
Space group Pmc2_1 (No. 26), 22 atoms in the conventional cell
Cell: a = 3.986 Å, b = 11.140 Å, c = 11.476 Å
Cu ×2 at 0.5000 0.9623 0.6384; neighbours 4 S at 2.31–2.41 Å
Bi ×2 at 0.5000 0.4211 0.4277; neighbours 6 S at 2.67–3.03 Å
Bi ×2 at 0.0000 0.0635 0.3922; neighbours 6 S at 2.64–3.10 Å
Bi ×2 at 0.0000 0.7120 0.5628; neighbours 5 S at 2.58–2.96 Å
Pb ×2 at 0.5000 0.7519 0.2364; neighbours 7 S at 2.87–3.14 Å
S ×2 at 0.0000 0.3023 0.5313; neighbours 3 Bi at 2.67–3.10 Å, 2 Pb at 3.14 Å
S ×2 at 0.0000 0.6102 0.3611; neighbours 3 Bi at 2.58–3.00 Å, 2 Pb at 2.92 Å
S ×2 at 0.0000 0.9456 0.1931; neighbours 2 Cu at 2.33 Å, 1 Bi at 2.64 Å, 2 Pb at 2.98 Å
S ×2 at 0.5000 0.1896 0.2885; neighbours 1 Cu at 2.41 Å, 3 Bi at 2.71–3.03 Å
S ×2 at 0.5000 0.8753 0.4561; neighbours 1 Cu at 2.31 Å, 1 Pb at 2.87 Å, 4 Bi at 2.96–2.98 Å
S ×2 at 0.5000 0.5541 0.6234; neighbours 3 Bi at 2.69–2.75 Å
Volume 254.8 Å³ per formula unit, formation energy -87 kcal/mol

---

### Ti3Os
Space group Fm-3m (No. 225), 16 atoms in the conventional cell
Cell: a = 6.291 Å
Ti ×8 at 0.7500 0.7500 0.2500; neighbours 4 Os at 2.72 Å, 10 Ti at 2.72–3.15 Å
Ti ×4 at 0.5000 0.5000 0.5000; neighbours 8 Ti at 2.72 Å, 6 Os at 3.15 Å
Os ×4 at 0.0000 0.5000 0.5000; neighbours 14 Ti at 2.72–3.15 Å
Volume 62.2 Å³ per formula unit, formation energy -25 kcal/mol

---

### Na2CO3
Space group P2_1/c (No. 14), 144 atoms in the conventional cell
Cell: a = 17.796 Å, b = 5.206 Å, c = 19.110 Å, β = 115.17 °
Na ×4 at 0.2496 0.7795 0.1270; neighbours 6 O at 2.30–2.39 Å
Na ×4 at 0.9169 0.8188 0.6299; neighbours 6 O at 2.32–2.37 Å
Na ×4 at 0.5829 0.7656 0.1269; neighbours 6 O at 2.28–2.41 Å
Na ×4 at 0.4177 0.8114 0.1267; neighbours 6 O at 2.30–2.42 Å
Na ×4 at 0.0849 0.7772 0.6274; neighbours 6 O at 2.29–2.41 Å
Na ×4 at 0.7497 0.6954 0.1261; neighbours 6 O at 2.27–2.41 Å
Na ×4 at 0.4415 0.2935 0.0358; neighbours 9 O at 2.36–3.04 Å
Na ×4 at 0.1074 0.2155 0.5330; neighbours 7 O at 2.37–2.70 Å
Na ×4 at 0.7709 0.1778 0.0340; neighbours 8 O at 2.33–3.04 Å
Na ×4 at 0.0550 0.1853 0.2034; neighbours 8 O at 2.32–3.04 Å
Na ×4 at 0.7224 0.2779 0.7075; neighbours 9 O at 2.40–2.95 Å
Na ×4 at 0.3901 0.3152 0.2077; neighbours 8 O at 2.39–2.95 Å
C ×4 at 0.2781 0.3025 0.0432; neighbours 3 O at 1.29 Å
C ×4 at 0.9449 0.2932 0.5429; neighbours 3 O at 1.28 Å
C ×4 at 0.6100 0.2265 0.0423; neighbours 3 O at 1.28 Å
C ×4 at 0.2227 0.2396 0.2080; neighbours 3 O at 1.28 Å
C ×4 at 0.8863 0.3194 0.7057; neighbours 3 O at 1.28 Å
C ×4 at 0.5556 0.2994 0.2072; neighbours 3 O at 1.29 Å
O ×4 at 0.3103 0.1062 0.0865; neighbours 1 C at 1.29 Å, 5 Na at 2.31–3.04 Å
O ×4 at 0.9849 0.0872 0.5748; neighbours 1 C at 1.29 Å, 5 Na at 2.29–2.70 Å
O ×4 at 0.6489 0.0107 0.0619; neighbours 1 C at 1.29 Å, 5 Na at 2.35–2.75 Å
O ×4 at 0.3130 0.9764 0.5631; neighbours 1 C at 1.29 Å, 5 Na at 2.30–2.82 Å
O ×4 at 0.9710 0.9890 0.0759; neighbours 1 C at 1.28 Å, 4 Na at 2.30–2.47 Å
O ×4 at 0.6375 0.0763 0.5863; neighbours 1 C at 1.28 Å, 4 Na at 2.30–2.61 Å
O ×4 at 0.1863 0.0192 0.1940; neighbours 1 C at 1.29 Å, 4 Na at 2.30–2.57 Å
O ×4 at 0.8444 0.1456 0.6568; neighbours 1 C at 1.29 Å, 5 Na at 2.32–3.04 Å
O ×4 at 0.5225 0.1159 0.1588; neighbours 1 C at 1.29 Å, 4 Na at 2.32–2.83 Å
O ×4 at 0.1917 0.0732 0.6605; neighbours 1 C at 1.29 Å, 4 Na at 2.32–2.79 Å
O ×4 at 0.8610 0.9467 0.1948; neighbours 1 C at 1.28 Å, 5 Na at 2.27–3.04 Å
O ×4 at 0.5207 0.9780 0.6947; neighbours 1 C at 1.29 Å, 5 Na at 2.30–3.00 Å
O ×4 at 0.2119 0.2768 0.9800; neighbours 1 C at 1.29 Å, 5 Na at 2.37–2.88 Å
O ×4 at 0.8795 0.2808 0.4787; neighbours 1 C at 1.28 Å, 5 Na at 2.33–2.65 Å
O ×4 at 0.5439 0.2453 0.9788; neighbours 1 C at 1.28 Å, 5 Na at 2.30–2.84 Å
O ×4 at 0.2900 0.2720 0.2697; neighbours 1 C at 1.28 Å, 5 Na at 2.28–2.92 Å
O ×4 at 0.9529 0.2592 0.7655; neighbours 1 C at 1.29 Å, 5 Na at 2.35–2.97 Å
O ×4 at 0.6230 0.2608 0.2684; neighbours 1 C at 1.29 Å, 5 Na at 2.30–2.95 Å
Volume 66.8 Å³ per formula unit, formation energy -272 kcal/mol

---

### FeH8N3O13
Space group P2_1/c (No. 14), 100 atoms in the conventional cell
Cell: a = 7.010 Å, b = 15.150 Å, c = 10.869 Å, β = 122.18 °
Fe ×4 at 0.6058 0.9022 0.2790; neighbours 7 O at 1.97–2.15 Å
H ×4 at 0.6235 0.7435 0.1745; neighbours 1 O at 0.98 Å
H ×4 at 0.5717 0.8189 0.0561; neighbours 1 O at 0.99 Å
H ×4 at 0.7158 0.9955 0.5179; neighbours 1 O at 0.97 Å
H ×4 at 0.5204 0.0491 0.3791; neighbours 1 O at 0.98 Å
H ×4 at 0.5808 0.0443 0.1283; neighbours 1 O at 0.98 Å
H ×4 at 0.8230 0.0053 0.2034; neighbours 1 O at 0.98 Å
H ×4 at 0.6326 0.1902 0.1763; neighbours 1 O at 0.97 Å
H ×4 at 0.3936 0.1618 0.1353; neighbours 1 O at 0.97 Å
N ×4 at 0.1883 0.8834 0.1700; neighbours 3 O at 1.20–1.28 Å
N ×4 at 0.1303 0.1146 0.2517; neighbours 3 O at 1.22–1.28 Å
N ×4 at 0.9813 0.8420 0.4829; neighbours 3 O at 1.20–1.29 Å
O ×4 at 0.5930 0.8064 0.1519; neighbours 2 H at 0.98 Å, 1 Fe at 1.97 Å
O ×4 at 0.6646 0.9884 0.1605; neighbours 2 H at 0.98 Å, 1 Fe at 2.02 Å
O ×4 at 0.6141 0.9955 0.4126; neighbours 2 H at 0.97 Å, 1 Fe at 2.01 Å
O ×4 at 0.5043 0.1544 0.1088; neighbours 2 H at 0.97 Å
O ×4 at 0.9673 0.9016 0.3965; neighbours 1 N at 1.27 Å, 1 Fe at 2.15 Å
O ×4 at 0.7887 0.8174 0.4589; neighbours 1 N at 1.29 Å, 1 Fe at 2.11 Å
O ×4 at 0.1570 0.8117 0.5784; neighbours 1 N at 1.20 Å
O ×4 at 0.2745 0.9402 0.1254; neighbours 1 N at 1.28 Å, 1 Fe at 2.09 Å
O ×4 at 0.3370 0.8402 0.2817; neighbours 1 N at 1.28 Å, 1 Fe at 2.12 Å
O ×4 at 0.9898 0.8723 0.1126; neighbours 1 N at 1.20 Å
O ×4 at 0.0973 0.0427 0.2958; neighbours 1 N at 1.26 Å
O ×4 at 0.3336 0.1335 0.2924; neighbours 1 N at 1.28 Å
O ×4 at 0.9774 0.1649 0.1739; neighbours 1 N at 1.22 Å
Volume 244.3 Å³ per formula unit, formation energy -461 kcal/mol

---

Polymorphs of NaMg14Cu (±2 kcal/mol)

A) Amm2, 354.2 Å³ per formula unit, relative energy 0.1 kcal/mol
   Na: 10 Mg at 3.11–3.20 Å, 2 Cu at 3.18 Å
   Mg: 8 to 12 Mg at 3.06–3.28 Å, 0 to 2 Cu at 3.02–3.31 Å, 0 to 2 Na at 3.11–3.20 Å
   Cu: 10 Mg at 3.02–3.31 Å, 2 Na at 3.18 Å
B) P-6m2, 354.6 Å³ per formula unit, relative energy 0.0 kcal/mol
   Na: 12 Mg at 3.17–3.24 Å
   Mg: 10 to 12 Mg at 3.04–3.26 Å, 0 to 2 Cu at 3.00–3.17 Å, 0 to 2 Na at 3.17–3.24 Å
   Cu: 12 Mg at 3.00–3.17 Å

---

Polymorphs of Na7MgCu3O8 (±12 kJ/mol)

A) P1, 246.2 Å³ per formula unit, relative energy 114.6 kJ/mol
   Na: 4 to 5 O at 2.07–2.97 Å
   Mg: 4 O at 1.91–2.08 Å
   Cu: 4 O at 1.78–2.15 Å
   O: 1 to 2 Cu at 1.78–2.15 Å, 2 to 6 Na at 2.07–2.97 Å, 0 to 1 Mg at 1.91–2.08 Å

B) P1, 238.4 Å³ per formula unit, relative energy 0.0 kJ/mol
   Na: 5 to 6 O at 2.20–2.87 Å
   Mg: 4 O at 1.96–2.01 Å
   Cu: 4 O at 1.81–2.13 Å
   O: 1 to 2 Cu at 1.81–2.13 Å, 4 to 6 Na at 2.20–2.87 Å, 0 to 1 Mg at 1.96–2.01 Å

---

Polymorphs of Na3CuO2 (±0.9 kcal/mol)

1) P2_1/c, 89.9 Å³ per formula unit, relative energy 1.0 kcal/mol
   Na: 3 to 4 O at 2.21–2.74 Å
   Cu: 2 O at 1.78 Å
   O: 1 Cu at 1.78 Å, 5 to 6 Na at 2.21–2.74 Å
2) P4_2/mnm, 100.5 Å³ per formula unit, relative energy 0.0 kcal/mol
   Na: 2 to 4 O at 2.23–2.41 Å
   Cu: 2 O at 1.80 Å
   O: 1 Cu at 1.80 Å, 5 Na at 2.23–2.41 Å
3) Ibam, 80.8 Å³ per formula unit, relative energy 0.8 kcal/mol
   Na: 4 O at 2.31–2.42 Å
   Cu: 2 O at 1.87 Å
   O: 1 Cu at 1.87 Å, 6 Na at 2.31–2.42 Å
4) P2_12_12_1, 86.1 Å³ per formula unit, relative energy 0.5 kcal/mol
   Na: 3 to 4 O at 2.18–2.92 Å
   Cu: 2 O at 1.78–1.81 Å
   O: 1 Cu at 1.78–1.81 Å, 5 to 7 Na at 2.18–2.92 Å

---

Polymorphs of NaCu2O3 (±4 kJ/mol)

1) Pmmn, 70.0 Å³ per formula unit, energy above the lowest 23.3 kJ/mol
   Na: 6 O at 2.18–2.80 Å
   Cu: 4 O at 1.82–1.91 Å
   O: 2 to 3 Cu at 1.82–1.91 Å, 2 Na at 2.18–2.80 Å

2) Cmmm, 70.9 Å³ per formula unit, energy above the lowest 47.7 kJ/mol
   Na: 8 O at 2.49–2.65 Å
   Cu: 4 O at 1.82–1.87 Å
   O: 2 to 3 Cu at 1.82–1.87 Å, 2 to 4 Na at 2.49–2.65 Å

3) C2, 62.3 Å³ per formula unit, energy above the lowest 0.0 kJ/mol
   Na: 6 O at 2.28–2.37 Å
   Cu: 4 to 6 O at 1.82–2.36 Å
   O: 3 Cu at 1.82–2.36 Å, 2 Na at 2.28–2.37 Å

---

Polymorphs of NaCuP3O9 (±7 meV/atom)

1) P2_12_12_1, 164.8 Å³ per formula unit, energy above the lowest 0 meV/atom
   Na: 6 O at 2.26–2.34 Å
   Cu: 6 O at 1.96–2.43 Å
   P: 4 O at 1.47–1.61 Å
   O: 1 to 2 P at 1.47–1.61 Å, 0 to 1 Cu at 1.96–2.43 Å, 0 to 1 Na at 2.26–2.34 Å

2) P-1, 176.5 Å³ per formula unit, energy above the lowest 16 meV/atom
   Na: 5 to 6 O at 2.14–2.75 Å
   Cu: 6 O at 1.92–2.47 Å
   P: 4 O at 1.47–1.61 Å
   O: 1 to 2 P at 1.47–1.61 Å, 0 to 2 Cu at 1.92–2.47 Å, 0 to 3 Na at 2.14–2.75 Å